## Relaxed crystal structures (computed, machine-learned potential, ±0.03 eV/atom)

### PdNd4O7
Space group P-1 (No. 2), 24 atoms in the conventional cell
Cell: a = 6.878 Å, b = 7.204 Å, c = 7.916 Å, α = 69.39 °, β = 71.73 °, γ = 83.82 °
Nd ×2 at 0.6672 0.8289 0.3785; neighbours 7 O at 2.29–2.60 Å
Nd ×2 at 0.6392 0.8569 0.8558; neighbours 7 O at 2.28–2.63 Å
Nd ×2 at 0.7911 0.3919 0.7308; neighbours 7 O at 2.34–2.66 Å
Nd ×2 at 0.7907 0.3716 0.2147; neighbours 6 O at 2.32–2.50 Å
Pd ×1 at 0.0000 0.0000 0.5000; neighbours 4 O at 2.04 Å
Pd ×1 at 0.0000 0.0000 0.0000; neighbours 4 O at 2.03–2.05 Å
O ×2 at 0.9506 0.0647 0.7425; neighbours 2 Pd at 2.05 Å, 3 Nd at 2.47–2.60 Å
O ×2 at 0.7030 0.0739 0.5086; neighbours 1 Pd at 2.04 Å, 4 Nd at 2.40–2.56 Å
O ×2 at 0.7358 0.1424 0.0820; neighbours 1 Pd at 2.03 Å, 4 Nd at 2.36–2.66 Å
O ×2 at 0.4359 0.3403 0.3000; neighbours 4 Nd at 2.31–2.37 Å
O ×2 at 0.4875 0.2135 0.8255; neighbours 4 Nd at 2.28–2.63 Å
O ×2 at 0.1511 0.4173 0.0964; neighbours 4 Nd at 2.31–2.39 Å
O ×2 at 0.1554 0.4622 0.5999; neighbours 4 Nd at 2.29–2.43 Å
Volume 174.3 Å³ per formula unit, formation energy -3.251 eV/atom

---

### PdNd2O4
Space group I4/mmm (No. 139), 14 atoms in the conventional cell
Cell: a = 3.860 Å, c = 12.997 Å
Nd ×4 at 0.5000 0.5000 0.8603; neighbours 9 O at 2.14–2.82 Å
Pd ×2 at 0.5000 0.5000 0.5000; neighbours 6 O at 1.93–2.54 Å
O ×4 at 0.5000 0.5000 0.6953; neighbours 5 Nd at 2.14–2.82 Å, 1 Pd at 2.54 Å
O ×4 at 0.5000 0.0000 0.5000; neighbours 2 Pd at 1.93 Å, 4 Nd at 2.65 Å
Volume 96.8 Å³ per formula unit, formation energy -2.518 eV/atom

---

### PdNd2O4
Space group C2/m (No. 12), 28 atoms in the conventional cell
Cell: a = 12.103 Å, b = 6.803 Å, c = 7.125 Å, β = 124.02 °
Nd ×2 at 0.5000 0.5000 0.5000; neighbours 6 O at 2.23–2.39 Å
Nd ×2 at 0.5000 0.5000 0.0000; neighbours 6 O at 2.38 Å
Nd ×4 at 0.7500 0.2500 0.5000; neighbours 6 O at 2.24–2.36 Å
Pd ×4 at 0.0812 0.5000 0.7334; neighbours 3 O at 2.17 Å
O ×8 at 0.9850 0.2318 0.7360; neighbours 1 Pd at 2.17 Å, 3 Nd at 2.36–2.39 Å
O ×4 at 0.2359 0.0000 0.2584; neighbours 1 Pd at 2.18 Å, 3 Nd at 2.36–2.38 Å
O ×4 at 0.2210 0.0000 0.6740; neighbours 3 Nd at 2.23 Å
Volume 121.5 Å³ per formula unit, formation energy -2.383 eV/atom

* * *

## Relaxed crystal structures (±0.7 kcal/mol per atom)

RbNdSe2O11
Space group P-1 (No. 2), 30 atoms in the conventional cell
Cell: a = 5.390 Å, b = 6.894 Å, c = 15.080 Å, α = 83.28 °, β = 89.18 °, γ = 67.94 °
Rb ×2 at 0.3299 0.2906 0.4254; neighbours 11 O at 2.76–3.58 Å
Nd ×2 at 0.1648 0.6501 0.1564; neighbours 8 O at 2.33–2.82 Å
Se ×2 at 0.6261 0.6618 0.3401; neighbours 4 O at 1.61–1.65 Å
Se ×2 at 0.8706 0.2568 0.1008; neighbours 4 O at 1.63 Å
O ×2 at 0.3617 0.6373 0.2970; neighbours 1 Se at 1.65 Å, 1 Nd at 2.36 Å, 1 Rb at 2.95 Å
O ×2 at 0.8464 0.6356 0.2603; neighbours 1 Se at 1.65 Å, 1 Nd at 2.33 Å, 1 Rb at 3.58 Å
O ×2 at 0.5440 0.8871 0.3772; neighbours 1 Se at 1.61 Å, 2 Rb at 2.76–3.07 Å
O ×2 at 0.7546 0.4708 0.4203; neighbours 1 Se at 1.63 Å, 3 Rb at 2.87–2.98 Å
O ×2 at 0.8004 0.2612 0.9958; neighbours 1 Se at 1.63 Å, 1 Nd at 2.33 Å
O ×2 at 0.9702 0.0158 0.1493; neighbours 1 Se at 1.63 Å, 1 Nd at 2.33 Å
O ×2 at 0.6035 0.3993 0.1497; neighbours 1 Se at 1.63 Å, 1 Nd at 2.36 Å
O ×2 at 0.1048 0.3494 0.1108; neighbours 1 Se at 1.63 Å, 1 Nd at 2.39 Å
O ×2 at 0.6146 0.7592 0.1210; neighbours 2 Nd at 2.81 Å
O ×2 at 0.9789 0.0062 0.4101; neighbours 1 O at 1.20 Å, 2 Rb at 3.22–3.33 Å
O ×2 at 0.9428 0.0772 0.3324; neighbours 1 O at 1.20 Å, 2 Rb at 3.37–3.43 Å
Volume 257.8 Å³ per formula unit, formation energy -427 kcal/mol

RbNdW2O8
Space group C2/c (No. 15), 48 atoms in the conventional cell
Cell: a = 10.726 Å, b = 10.611 Å, c = 7.610 Å, β = 130.45 °
Rb ×4 at 0.5000 0.6980 0.7500; neighbours 12 O at 2.90–3.37 Å
Nd ×4 at 0.5000 0.2719 0.7500; neighbours 8 O at 2.35–2.70 Å
W ×8 at 0.3071 0.0016 0.7674; neighbours 6 O at 1.78–2.32 Å
O ×8 at 0.5247 0.8938 0.4748; neighbours 2 W at 1.95–2.10 Å, 1 Nd at 2.35 Å, 1 Rb at 3.08 Å
O ×8 at 0.8700 0.9250 0.8089; neighbours 1 W at 1.78 Å, 1 Nd at 2.37 Å, 2 Rb at 2.97–3.37 Å
O ×8 at 0.7685 0.1578 0.8644; neighbours 1 W at 1.83 Å, 2 Nd at 2.42–2.70 Å, 1 Rb at 3.15 Å
O ×8 at 0.3132 0.9300 0.5622; neighbours 2 W at 1.78–2.32 Å, 2 Rb at 2.90 Å
Volume 164.8 Å³ per formula unit, formation energy -752 kcal/mol

Nd3ReO7
Space group Cmcm (No. 63), 44 atoms in the conventional cell
Cell: a = 10.814 Å, b = 7.314 Å, c = 7.554 Å
Nd ×8 at 0.2227 0.6946 0.7500; neighbours 7 O at 2.27–2.54 Å
Nd ×4 at 0.5000 0.5000 0.5000; neighbours 8 O at 2.36–2.68 Å
Re ×4 at 0.0000 0.5000 0.0000; neighbours 6 O at 1.96–1.99 Å
O ×8 at 0.6302 0.5266 0.2500; neighbours 4 Nd at 2.27–2.36 Å
O ×16 at 0.6267 0.8127 0.9603; neighbours 1 Re at 1.96 Å, 3 Nd at 2.42–2.68 Å
O ×4 at 0.5000 0.0855 0.7500; neighbours 2 Re at 1.99 Å, 2 Nd at 2.54 Å
Volume 149.4 Å³ per formula unit, formation energy -795 kcal/mol

Nd4Re6O19
Space group I23 (No. 197), 58 atoms in the conventional cell
Cell: a = 8.907 Å
Nd ×8 at 0.6570 0.3430 0.3430; neighbours 10 O at 2.42–2.90 Å
Re ×12 at 0.6336 0.0000 0.5000; neighbours 6 O at 1.97–2.00 Å, 1 Re at 2.38 Å
O ×12 at 0.8193 0.5000 0.5000; neighbours 2 Re at 2.00 Å, 2 Nd at 2.45 Å
O ×2 at 0.5000 0.5000 0.5000; neighbours 4 Nd at 2.42 Å
O ×24 at 0.1631 0.5227 0.7823; neighbours 2 Re at 1.97 Å, 2 Nd at 2.53–2.90 Å
Volume 353.3 Å³ per formula unit, formation energy -1588 kcal/mol
Same arrangement of atoms: Nd4Os6O19, Ce4Re6O19, La4Os6O19, La4Re6O19